## Relaxed crystal structures (calculated, machine-learned potential, ±0.9 kcal/mol per atom)

### LiY3P3O12
Space group P1 (No. 1), 19 atoms in the conventional cell
Cell: a = 6.347 Å, b = 6.716 Å, c = 6.822 Å, α = 119.22 °, β = 91.15 °, γ = 91.01 °
Li ×1 at 0.6445 0.8959 0.9935; neighbours 2 O at 1.90–1.92 Å
Y ×1 at 0.6892 0.4152 0.9825; neighbours 7 O at 2.32–2.48 Å
Y ×1 at 0.2893 0.0279 0.5164; neighbours 7 O at 2.24–2.40 Å
Y ×1 at 0.9953 0.5206 0.5166; neighbours 8 O at 2.25–2.74 Å
P ×1 at 0.1699 0.5097 0.0194; neighbours 4 O at 1.51–1.54 Å
P ×1 at 0.8174 0.9805 0.4397; neighbours 4 O at 1.51–1.55 Å
P ×1 at 0.4896 0.5384 0.5383; neighbours 4 O at 1.53 Å
O ×1 at 0.3324 0.3252 0.8931; neighbours 1 P at 1.54 Å, 2 Y at 2.32–2.37 Å
O ×1 at 0.9698 0.1465 0.4155; neighbours 1 P at 1.53 Å, 2 Y at 2.26–2.40 Å
O ×1 at 0.6302 0.5902 0.7446; neighbours 1 P at 1.54 Å, 1 Li at 1.92 Å, 2 Y at 2.45–2.74 Å
O ×1 at 0.2839 0.7375 0.1637; neighbours 1 P at 1.51 Å, 1 Y at 2.24 Å
O ×1 at 0.9619 0.8729 0.5456; neighbours 1 P at 1.55 Å, 2 Y at 2.29–2.36 Å
O ×1 at 0.6455 0.4965 0.3548; neighbours 1 P at 1.53 Å, 2 Y at 2.35–2.43 Å
O ×1 at 0.3383 0.7343 0.5910; neighbours 1 P at 1.54 Å, 2 Y at 2.29–2.49 Å
O ×1 at 0.7221 0.8100 0.2121; neighbours 1 P at 1.51 Å, 1 Li at 1.90 Å, 1 Y at 2.33 Å
O ×1 at 0.0288 0.4377 0.1564; neighbours 1 P at 1.54 Å, 2 Y at 2.25–2.41 Å
O ×1 at 0.3351 0.3351 0.4671; neighbours 1 P at 1.53 Å, 2 Y at 2.26–2.46 Å
O ×1 at 0.6435 0.1106 0.6020; neighbours 1 P at 1.53 Å, 2 Y at 2.30–2.40 Å
O ×1 at 0.0131 0.5153 0.8475; neighbours 1 P at 1.54 Å, 2 Y at 2.28–2.48 Å
Volume 253.6 Å³ per formula unit, formation energy -1386 kcal/mol

### LiZnPO4
Space group Pna2_1 (No. 33), 28 atoms in the conventional cell
Cell: a = 9.977 Å, b = 4.944 Å, c = 6.630 Å
Li ×4 at 0.1542 0.1842 0.7130; neighbours 4 O at 1.94–1.98 Å
Zn ×4 at 0.8445 0.8159 0.7134; neighbours 4 O at 1.95–1.97 Å
P ×4 at 0.5932 0.8176 0.4631; neighbours 4 O at 1.53 Å
O ×4 at 0.8406 0.2029 0.7719; neighbours 1 P at 1.54 Å, 1 Zn at 1.95 Å, 1 Li at 1.98 Å
O ×4 at 0.3402 0.2999 0.1527; neighbours 1 P at 1.54 Å, 1 Li at 1.94 Å, 1 Zn at 1.97 Å
O ×4 at 0.9440 0.7563 0.4644; neighbours 1 P at 1.53 Å, 1 Zn at 1.95 Å, 1 Li at 1.96 Å
O ×4 at 0.6139 0.1257 0.4626; neighbours 1 P at 1.54 Å, 1 Zn at 1.95 Å, 1 Li at 1.95 Å
Volume 81.8 Å³ per formula unit, formation energy -401 kcal/mol

### Li3Zr4P6O24
Space group P1 (No. 1), 37 atoms in the conventional cell
Cell: a = 8.814 Å, b = 8.857 Å, c = 8.865 Å, α = 60.04 °, β = 60.37 °, γ = 62.03 °
Li ×1 at 0.6915 0.3287 0.5493; neighbours 4 O at 1.94–2.14 Å
Li ×1 at 0.3130 0.6844 0.4488; neighbours 4 O at 2.00–2.13 Å
Li ×1 at 0.1656 0.8176 0.9572; neighbours 4 O at 2.00–2.14 Å
Zr ×1 at 0.6379 0.6338 0.6537; neighbours 6 O at 2.12–2.20 Å
Zr ×1 at 0.8545 0.8648 0.8555; neighbours 6 O at 2.04–2.12 Å
Zr ×1 at 0.3685 0.3590 0.3514; neighbours 6 O at 2.03–2.13 Å
Zr ×1 at 0.1343 0.1416 0.1397; neighbours 6 O at 2.02–2.16 Å
P ×1 at 0.9687 0.5331 0.2493; neighbours 4 O at 1.52–1.54 Å
P ×1 at 0.4447 0.7545 0.0356; neighbours 4 O at 1.52–1.54 Å
P ×1 at 0.7419 0.0538 0.4672; neighbours 4 O at 1.49–1.56 Å
P ×1 at 0.2511 0.9539 0.5379; neighbours 4 O at 1.53–1.54 Å
P ×1 at 0.5505 0.2336 0.9735; neighbours 4 O at 1.52 Å
P ×1 at 0.0446 0.4713 0.7373; neighbours 4 O at 1.51–1.55 Å
O ×1 at 0.9556 0.7080 0.0780; neighbours 1 P at 1.54 Å, 1 Li at 2.05 Å, 1 Zr at 2.11 Å
O ×1 at 0.0026 0.3677 0.2115; neighbours 1 P at 1.53 Å, 1 Zr at 2.03 Å
O ×1 at 0.9008 0.0642 0.2846; neighbours 1 P at 1.52 Å, 1 Zr at 2.05 Å
O ×1 at 0.6150 0.8093 0.9604; neighbours 1 P at 1.52 Å, 1 Zr at 2.04 Å
O ×1 at 0.5268 0.3070 0.1103; neighbours 1 P at 1.53 Å, 1 Zr at 2.04 Å
O ×1 at 0.7910 0.5467 0.4118; neighbours 1 P at 1.52 Å, 1 Li at 2.04 Å, 1 Zr at 2.20 Å
O ×1 at 0.2670 0.9125 0.0589; neighbours 1 P at 1.54 Å, 1 Zr at 2.10 Å, 1 Li at 2.14 Å
O ×1 at 0.4347 0.6068 0.2283; neighbours 1 P at 1.54 Å, 1 Li at 2.00 Å, 1 Zr at 2.13 Å
O ×1 at 0.6756 0.8968 0.5327; neighbours 1 P at 1.49 Å, 1 Zr at 2.14 Å
O ×1 at 0.8896 0.4806 0.7017; neighbours 1 P at 1.51 Å, 1 Zr at 2.12 Å
O ×1 at 0.8003 0.0463 0.6108; neighbours 1 P at 1.56 Å, 1 Zr at 2.08 Å, 1 Li at 2.09 Å
O ×1 at 0.5900 0.2390 0.4424; neighbours 1 P at 1.55 Å, 1 Zr at 2.09 Å, 1 Li at 2.14 Å
O ×1 at 0.4070 0.7761 0.5549; neighbours 1 P at 1.53 Å, 1 Li at 2.10 Å, 1 Zr at 2.18 Å
O ×1 at 0.1863 0.9693 0.3978; neighbours 1 P at 1.53 Å, 1 Li at 2.13 Å, 1 Zr at 2.16 Å
O ×1 at 0.1336 0.5075 0.2852; neighbours 1 P at 1.53 Å, 1 Zr at 2.06 Å
O ×1 at 0.3050 0.1217 0.4769; neighbours 1 P at 1.53 Å, 1 Zr at 2.03 Å
O ×1 at 0.7188 0.0668 0.9653; neighbours 1 P at 1.53 Å, 1 Zr at 2.04 Å
O ×1 at 0.5749 0.3775 0.7788; neighbours 1 P at 1.53 Å, 1 Li at 1.94 Å, 1 Zr at 2.18 Å
O ×1 at 0.2234 0.4658 0.5690; neighbours 1 P at 1.55 Å, 1 Li at 2.01 Å, 1 Zr at 2.12 Å
O ×1 at 0.4405 0.6902 0.9077; neighbours 1 P at 1.52 Å, 1 Li at 2.05 Å, 1 Zr at 2.19 Å
O ×1 at 0.3810 0.1799 0.0397; neighbours 1 P at 1.52 Å, 1 Zr at 2.03 Å
O ×1 at 0.0994 0.9364 0.7296; neighbours 1 P at 1.54 Å, 1 Li at 2.00 Å, 1 Zr at 2.12 Å
O ×1 at 0.0005 0.6430 0.7724; neighbours 1 P at 1.54 Å, 1 Zr at 2.05 Å
O ×1 at 0.0824 0.2986 0.9002; neighbours 1 P at 1.53 Å, 1 Zr at 2.02 Å
Volume 498.1 Å³ per formula unit, formation energy -2522 kcal/mol

### Li2Zr2P3O12
Space group C2/c (No. 15), 76 atoms in the conventional cell
Cell: a = 14.530 Å, b = 9.233 Å, c = 8.552 Å, β = 122.09 °
Li ×8 at 0.7667 0.9227 0.9754; neighbours 4 O at 1.95–2.25 Å
Zr ×8 at 0.6019 0.7529 0.1556; neighbours 6 O at 2.04–2.17 Å
P ×4 at 0.5000 0.5510 0.7500; neighbours 4 O at 1.53 Å
P ×8 at 0.3459 0.9068 0.9399; neighbours 4 O at 1.52–1.54 Å
O ×8 at 0.5800 0.6447 0.9145; neighbours 1 P at 1.53 Å, 1 Li at 2.00 Å, 1 Zr at 2.16 Å
O ×8 at 0.9297 0.9547 0.7913; neighbours 1 P at 1.53 Å, 1 Zr at 2.08 Å
O ×8 at 0.7380 0.8371 0.7445; neighbours 1 P at 1.53 Å, 1 Li at 1.95 Å, 1 Zr at 2.17 Å
O ×8 at 0.4579 0.8577 0.9896; neighbours 1 P at 1.52 Å, 1 Zr at 2.04 Å
O ×8 at 0.6760 0.1339 0.9080; neighbours 1 P at 1.54 Å, 1 Zr at 2.11 Å, 1 Li at 2.25 Å
O ×8 at 0.3321 0.0718 0.9237; neighbours 1 P at 1.53 Å, 1 Li at 2.03 Å, 1 Zr at 2.17 Å
Volume 243.0 Å³ per formula unit, formation energy -1260 kcal/mol

### LiZr2P3O12
Space group Cc (No. 9), 72 atoms in the conventional cell
Cell: a = 15.275 Å, b = 8.966 Å, c = 8.953 Å, β = 125.61 °
Li ×4 at 0.2523 0.0800 0.5526; neighbours 4 O at 2.01–2.18 Å
Zr ×4 at 0.1117 0.2567 0.0804; neighbours 6 O at 2.03–2.17 Å
Zr ×4 at 0.8884 0.2427 0.4212; neighbours 6 O at 2.02–2.12 Å
P ×4 at 0.9944 0.4653 0.2438; neighbours 4 O at 1.52–1.54 Å
P ×4 at 0.1474 0.0987 0.7598; neighbours 4 O at 1.51–1.54 Å
P ×4 at 0.3555 0.6018 0.7396; neighbours 4 O at 1.52 Å
O ×4 at 0.9109 0.3749 0.2497; neighbours 1 P at 1.54 Å, 1 Li at 2.04 Å, 1 Zr at 2.12 Å
O ×4 at 0.0654 0.5590 0.4169; neighbours 1 P at 1.53 Å, 1 Zr at 2.04 Å
O ×4 at 0.7677 0.1714 0.7487; neighbours 1 P at 1.52 Å, 1 Zr at 2.05 Å
O ×4 at 0.0386 0.1568 0.6019; neighbours 1 P at 1.51 Å, 1 Zr at 2.04 Å
O ×4 at 0.3362 0.3590 0.0566; neighbours 1 P at 1.53 Å, 1 Zr at 2.02 Å
O ×4 at 0.0657 0.3584 0.2271; neighbours 1 P at 1.52 Å, 1 Zr at 2.03 Å
O ×4 at 0.1568 0.9280 0.7591; neighbours 1 P at 1.54 Å, 1 Zr at 2.12 Å, 1 Li at 2.14 Å
O ×4 at 0.2321 0.1656 0.7382; neighbours 1 P at 1.54 Å, 1 Li at 2.01 Å, 1 Zr at 2.12 Å
O ×4 at 0.4654 0.6606 0.8975; neighbours 1 P at 1.53 Å, 1 Zr at 2.04 Å
O ×4 at 0.3524 0.4326 0.7519; neighbours 1 P at 1.52 Å, 1 Zr at 2.02 Å
O ×4 at 0.1706 0.8666 0.4470; neighbours 1 P at 1.53 Å, 1 Zr at 2.17 Å, 1 Li at 2.18 Å
O ×4 at 0.9303 0.5665 0.0766; neighbours 1 P at 1.52 Å, 1 Zr at 2.06 Å
Volume 249.2 Å³ per formula unit, formation energy -1258 kcal/mol

### LiZr2P3O12
Space group P-1 (No. 2), 36 atoms in the conventional cell
Cell: a = 8.689 Å, b = 8.745 Å, c = 9.092 Å, α = 118.56 °, β = 90.78 °, γ = 118.95 °
Li ×2 at 0.2535 0.2986 0.6038; neighbours 4 O at 1.99–2.21 Å
Zr ×2 at 0.1334 0.2893 0.9344; neighbours 6 O at 2.03–2.14 Å
Zr ×2 at 0.3585 0.7169 0.5710; neighbours 6 O at 2.03–2.15 Å
P ×2 at 0.0433 0.5093 0.7562; neighbours 4 O at 1.52–1.54 Å
P ×2 at 0.2471 0.2166 0.2612; neighbours 4 O at 1.52–1.54 Å
P ×2 at 0.4675 0.2257 0.7465; neighbours 4 O at 1.51–1.54 Å
O ×2 at 0.0350 0.6340 0.9395; neighbours 1 P at 1.52 Å, 1 Zr at 2.04 Å
O ×2 at 0.1895 0.6594 0.7158; neighbours 1 P at 1.53 Å, 1 Zr at 2.03 Å
O ×2 at 0.0995 0.3646 0.7500; neighbours 1 P at 1.54 Å, 1 Li at 1.99 Å, 1 Zr at 2.14 Å
O ×2 at 0.2697 0.3940 0.4399; neighbours 1 P at 1.54 Å, 1 Li at 2.00 Å, 1 Zr at 2.15 Å
O ×2 at 0.0941 0.0121 0.2373; neighbours 1 P at 1.53 Å, 1 Zr at 2.06 Å
O ×2 at 0.2890 0.2054 0.7820; neighbours 1 P at 1.53 Å, 1 Zr at 2.08 Å, 1 Li at 2.21 Å
O ×2 at 0.1460 0.6244 0.3811; neighbours 1 P at 1.52 Å, 1 Zr at 2.04 Å
O ×2 at 0.4282 0.2285 0.2669; neighbours 1 P at 1.52 Å, 1 Zr at 2.06 Å
O ×2 at 0.4770 0.2666 0.5984; neighbours 1 P at 1.54 Å, 1 Li at 2.09 Å, 1 Zr at 2.12 Å
O ×2 at 0.6352 0.4073 0.9097; neighbours 1 P at 1.51 Å, 1 Zr at 2.06 Å
O ×2 at 0.8057 0.7686 0.8895; neighbours 1 P at 1.52 Å, 1 Zr at 2.03 Å
O ×2 at 0.4537 0.0231 0.6853; neighbours 1 P at 1.52 Å, 1 Zr at 2.03 Å
Volume 251.7 Å³ per formula unit, formation energy -1260 kcal/mol

### LiPr2Pa2O8
Space group Imm2 (No. 44), 26 atoms in the conventional cell
Cell: a = 5.520 Å, b = 5.560 Å, c = 10.955 Å
Li ×2 at 0.0000 0.0000 0.2522; neighbours 8 O at 2.26–2.39 Å
Pr ×2 at 0.5000 0.5000 0.4867; neighbours 8 O at 2.43–2.49 Å
Pr ×2 at 0.0000 0.5000 0.2494; neighbours 8 O at 2.42 Å
Pa ×2 at 0.5000 0.5000 0.0109; neighbours 8 O at 2.34–2.42 Å
Pa ×2 at 0.5000 0.0000 0.2493; neighbours 8 O at 2.31 Å
O ×8 at 0.7414 0.7590 0.1273; neighbours 2 Pa at 2.31–2.34 Å, 1 Li at 2.39 Å, 2 Pr at 2.43–2.49 Å
O ×8 at 0.7540 0.2280 0.3698; neighbours 1 Li at 2.26 Å, 2 Pa at 2.31–2.42 Å, 2 Pr at 2.42 Å
Volume 168.1 Å³ per formula unit, formation energy -1087 kcal/mol

### LiPr2Pa2O8
Space group C2 (No. 5), 26 atoms in the conventional cell
Cell: a = 7.239 Å, b = 9.208 Å, c = 6.612 Å, β = 123.01 °
Li ×2 at 0.5000 0.9511 0.5000; neighbours 4 O at 1.86–2.03 Å
Pr ×2 at 0.5000 0.4940 0.0000; neighbours 8 O at 2.34–2.84 Å
Pr ×2 at 0.5000 0.6703 0.5000; neighbours 6 O at 2.28–2.40 Å
Pa ×2 at 0.5000 0.9282 0.0000; neighbours 6 O at 2.16–2.28 Å
Pa ×2 at 0.5000 0.2606 0.5000; neighbours 8 O at 2.33–2.54 Å
O ×4 at 0.2177 0.8329 0.3180; neighbours 1 Li at 2.03 Å, 2 Pr at 2.28–2.34 Å, 1 Pa at 2.54 Å
O ×4 at 0.1497 0.9607 0.7566; neighbours 2 Pa at 2.16–2.33 Å, 2 Pr at 2.40 Å
O ×4 at 0.4556 0.0610 0.2413; neighbours 1 Li at 1.86 Å, 2 Pa at 2.17–2.41 Å, 1 Pr at 2.84 Å
O ×4 at 0.6187 0.7262 0.2365; neighbours 2 Pa at 2.28–2.35 Å, 2 Pr at 2.38–2.51 Å
Volume 184.8 Å³ per formula unit, formation energy -1058 kcal/mol